Polymorphs of Ba2NdTaO6 (calculated, from a machine-learned potential, ±6 kJ/mol)

1) Fm-3m, 156.8 Å³ per formula unit, relative energy 12.5 kJ/mol
   Ba: 12 O at 3.03 Å
   Nd: 6 O at 2.29 Å
   Ta: 6 O at 1.99 Å
   O: 1 Ta at 1.99 Å, 1 Nd at 2.29 Å, 4 Ba at 3.03 Å

2) C2/m, 155.3 Å³ per formula unit, relative energy 0.0 kJ/mol
   Ba: 12 O at 2.70–3.38 Å
   Nd: 6 O at 2.32 Å
   Ta: 6 O at 1.99 Å
   O: 1 Ta at 2.00 Å, 1 Nd at 2.32 Å, 4 Ba at 2.80–3.26 Å
   O: 1 Ta at 1.99 Å, 1 Nd at 2.32 Å, 4 Ba at 2.70–3.38 Å

* * *

Reaction energies between solids at 0 K

Nd2Te3 + 2 GdCl3 = 2 NdCl3 + Gd2Te3   -0.03 ± 0.4 eV
2 SrO + HfS2 = 2 SrS + HfO2   -3.94 ± 0.16 eV
3 KBr + NdI3 = 3 KI + NdBr3   -0.76 ± 0.07 eV
2 MgSe + HfO2 = 2 MgO + HfSe2   0.60 ± 0.2 eV
2 Li3N + 3 CdCl2 = 6 LiCl + Cd3N2   -7.39 ± 0.6 eV
2 ScBr3 + Nd2Te3 = Sc2Te3 + 2 NdBr3   -1.25 ± 0.4 eV
4 LaCl3 + 3 ZrO2 = 2 La2O3 + 3 ZrCl4   10.91 ± 0.4 eV
2 RbF + BeS = Rb2S + BeF2   -0.14 ± 0.14 eV

* * *

2 Nd2Te3 + 3 HfF4 → 4 NdF3 + 3 HfTe2
Formation energies (kcal/mol): Nd2Te3 -199; HfF4 -464; NdF3 -406; HfTe2 -69.
ΔE = 4×(-406) + 3×(-69) − 2×(-199) − 3×(-464) = -41 ± 17 kcal/mol

3 NaBr + LaN → Na3N + LaBr3
Formation energies (kcal/mol): NaBr -85; LaN -65; Na3N 19; LaBr3 -212.
ΔE = 1×(19) + 1×(-212) − 3×(-85) − 1×(-65) = 127 ± 6 kcal/mol

3 AgF + NdN → Ag3N + NdF3
Formation energies (kcal/mol): AgF -48.8; NdN -72.8; Ag3N 76.2; NdF3 -406.1.
ΔE = 1×(76.2) + 1×(-406.1) − 3×(-48.8) − 1×(-72.8) ≈ -111 ± 6 kcal/mol

2 Ca3N2 + 3 HfSe2 → 6 CaSe + Hf3N4
Formation energies (kcal/mol): Ca3N2 -97.2; HfSe2 -106.2; CaSe -106.7; Hf3N4 -284.7.
ΔE = 6×(-106.7) + 1×(-284.7) − 2×(-97.2) − 3×(-106.2) ≈ -412 ± 15 kcal/mol

3 CaSe + Gd2Te3 → 3 CaTe + Gd2Se3
Formation energies (kcal/mol): CaSe -106.7; Gd2Te3 -189.0; CaTe -87.4; Gd2Se3 -249.6.
ΔE = 3×(-87.4) + 1×(-249.6) − 3×(-106.7) − 1×(-189.0) ≈ -3 ± 8 kcal/mol

3 BaBr2 + La2S3 → 3 BaS + 2 LaBr3
Formation energies (kcal/mol): BaBr2 -179; La2S3 -287; BaS -113; LaBr3 -212.
ΔE = 3×(-113) + 2×(-212) − 3×(-179) − 1×(-287) = 61 ± 7 kcal/mol

2 GaI3 + Y2S3 → Ga2S3 + 2 YI3
Formation energies (kcal/mol): GaI3 -54; Y2S3 -281; Ga2S3 -100; YI3 -151.
ΔE = 1×(-100) + 2×(-151) − 2×(-54) − 1×(-281) = -13 ± 7 kcal/mol

3 Na2Se + 2 ScBr3 → 6 NaBr + Sc2Se3
Formation energies (kcal/mol): Na2Se -88; ScBr3 -170; NaBr -85; Sc2Se3 -227.
ΔE = 6×(-85) + 1×(-227) − 3×(-88) − 2×(-170) = -133 ± 12 kcal/mol

* * *

Crystal structure (±0.03 eV/atom)

### Nd2W2Te2O13
Space group P-1 (No. 2), 38 atoms in the conventional cell
Cell: a = 6.617 Å, b = 6.870 Å, c = 11.487 Å, α = 90.32 °, β = 98.12 °, γ = 93.66 °
Nd ×2 at 0.7724 0.8678 0.8823; neighbours 9 O at 2.33–3.31 Å
Nd ×2 at 0.6357 0.3694 0.3673; neighbours 9 O at 2.39–2.64 Å
Te ×2 at 0.2491 0.6118 0.9522; neighbours 3 O at 1.86–1.93 Å
Te ×2 at 0.1723 0.1798 0.4438; neighbours 3 O at 1.85–1.91 Å
W ×2 at 0.1139 0.6255 0.2967; neighbours 6 O at 1.75–2.29 Å
W ×2 at 0.2498 0.1187 0.8111; neighbours 6 O at 1.75–2.22 Å
O ×2 at 0.4225 0.6823 0.8433; neighbours 1 Te at 1.86 Å, 2 Nd at 2.42–2.55 Å
O ×2 at 0.1801 0.7488 0.4344; neighbours 1 W at 1.78 Å, 1 Nd at 2.59 Å
O ×2 at 0.9210 0.1697 0.8047; neighbours 2 W at 1.84–2.22 Å, 1 Nd at 2.46 Å
O ×2 at 0.7961 0.0445 0.3121; neighbours 1 W at 1.78 Å, 1 Nd at 2.64 Å
O ×2 at 0.1576 0.9569 0.9297; neighbours 1 W at 1.90 Å, 2 Nd at 2.44–2.56 Å
O ×2 at 0.0097 0.4125 0.1431; neighbours 1 Te at 1.90 Å, 1 W at 2.29 Å, 1 Nd at 2.52 Å
O ×2 at 0.0116 0.3846 0.3776; neighbours 1 Te at 1.91 Å, 1 W at 2.03 Å, 1 Nd at 2.47 Å
O ×2 at 0.2739 0.3341 0.9523; neighbours 1 Te at 1.93 Å, 1 W at 2.17 Å, 1 Nd at 2.40 Å
O ×2 at 0.2012 0.3490 0.7195; neighbours 2 W at 1.92–2.09 Å, 1 Nd at 2.44 Å
O ×2 at 0.6152 0.6539 0.4854; neighbours 1 Te at 1.85 Å, 2 Nd at 2.39–2.53 Å
O ×2 at 0.4860 0.8954 0.1477; neighbours 1 W at 1.75 Å, 1 Nd at 2.43 Å
O ×2 at 0.3485 0.5398 0.2746; neighbours 1 W at 1.75 Å, 2 Nd at 2.42–3.31 Å
O ×2 at 0.6776 0.8576 0.6791; neighbours 1 Te at 1.86 Å, 2 Nd at 2.33–2.51 Å
Volume 257.9 Å³ per formula unit, formation energy -2.419 eV/atom

* * *

Lowest-energy products of mixtures of solids, 0 K

Nd2Te3 + PdTe: no products of lower energy found
2 XeF4 + GeF4 -> XeF2 + XeGeF10   -0.14 ± 0.11 eV
2 Si3N4 + 3 CeN -> Ce3Si6N11   -2.18 ± 0.7 eV
MoSe2 + Bi: no products of lower energy found
MnSe + Pb: no products of lower energy found
AlN + PmN: no products of lower energy found

* * *

Nd2Te3 + PbTe: no products of lower energy found
TcO2 + Cu: no products of lower energy found
Ir2S3 + Rh2S3: no products of lower energy found
K2S + Sn: no products of lower energy found